## Polymorphs of MgCd2Cu4O6 (calculated, machine-learned potential, ±7 meV/atom)

A) Pm, 157.8 Å³ per formula unit, energy above the lowest 19 meV/atom
   Mg: 5 O at 2.02–2.26 Å
   Cd: 5 O at 2.18–2.45 Å
   Cu: 2 to 4 O at 1.83–2.11 Å
   O: 1 to 4 Cu at 1.83–2.11 Å, 1 to 2 Cd at 2.18–2.45 Å, 0 to 2 Mg at 2.02–2.26 Å

B) P1, 160.8 Å³ per formula unit, energy above the lowest 0 meV/atom
   Mg: 5 O at 1.99–2.57 Å
   Cd: 4 to 6 O at 2.18–2.54 Å
   Cu: 2 to 4 O at 1.81–2.21 Å
   O: 1 to 3 Cu at 1.81–2.21 Å, 0 to 2 Mg at 1.99–2.57 Å, 1 to 2 Cd at 2.18–2.54 Å

## Polymorphs of Mg6CdCuO8

a) P4/mmm, 156.7 Å³ per formula unit, energy above the lowest 0 meV/atom; a = 4.311 Å, c = 8.432 Å
   Mg: 6 O at 2.04–2.18 Å
   Cd: 6 O at 2.16–2.27 Å
   Cu: 6 O at 1.95–2.16 Å
   O: 0 to 2 Cu at 1.95–2.16 Å, 4 to 6 Mg at 2.04–2.18 Å, 0 to 2 Cd at 2.16–2.27 Å

b) P4/mmm, 156.6 Å³ per formula unit, energy above the lowest 9 meV/atom; a = 4.308 Å, c = 8.435 Å
   Mg: 6 O at 1.98–2.16 Å
   Cd: 6 O at 2.15–2.24 Å
   Cu: 6 O at 2.07–2.15 Å
   O: 0 to 2 Cu at 2.07–2.15 Å, 2 to 6 Mg at 1.98–2.16 Å, 0 to 2 Cd at 2.15–2.24 Å

## Polymorphs of Cd4SF6 (±1.7 kcal/mol)

A) P4_2/nmc, 167.2 Å³ per formula unit, relative energy 1.2 kcal/mol
   Cd: 4 F at 2.24–2.32 Å, 1 S at 2.44 Å
   S: 4 Cd at 2.44 Å
   F: 2 Cd at 2.24 Å
   F: 4 Cd at 2.27–2.32 Å
B) R-3m, 154.3 Å³ per formula unit, relative energy 0.0 kcal/mol
   Cd: 8 F at 2.27–2.33 Å
   Cd: 4 F at 2.31–2.35 Å, 3 S at 2.68 Å
   S: 6 Cd at 2.68 Å
   F: 4 Cd at 2.30–2.33 Å
   F: 4 Cd at 2.31–2.33 Å
   F: 4 Cd at 2.27–2.35 Å

## Reaction energies between solids at 0 K

2 CdF2 + HfI4 → 2 CdI2 + HfF4   -106 ± 1.8 kcal/mol
3 BaO + 2 LuBr3 → 3 BaBr2 + Lu2O3   -231 ± 5 kcal/mol
La2O3 + 2 GdBr3 → 2 LaBr3 + Gd2O3   -47 ± 5 kcal/mol
2 BaO + ZrTe2 → 2 BaTe + ZrO2   -121 ± 5 kcal/mol
2 LiBr + CaCl2 → 2 LiCl + CaBr2   0 ± 1.2 kcal/mol
3 ZnBr2 + Sc2Se3 → 3 ZnSe + 2 ScBr3   -11 ± 10 kcal/mol

## Lowest-energy products of mixtures of solids, 0 K

CdF2 + Ir: no products of lower energy found

CdI2 + SrI2: no products of lower energy found

CeF4 + SbF3 → CeF3 + SbF4
Formation energies (eV): CeF4 -19.74; SbF3 -9.67; CeF3 -17.72; SbF4 -12.04.
ΔE = 1×(-17.72) + 1×(-12.04) − 1×(-19.74) − 1×(-9.67) = -0.35 ± 0.07 eV

2 CdF2 + Th -> 2 Cd + ThF4   -704 ± 13 kJ/mol
9 ReO2 + 10 Ho2O3 -> Re + 4 Ho5Re2O12   -466 ± 80 kJ/mol

## Coordination of Cd by F alone, 77 crystal sites

- 6: share 55%
- 7: share 18%
- 8: share 14%
- 5: share 9%
- 4: share 3%
- other: share 1%

## Lowest-energy products of mixtures of solids, 0 K

CdF2 + EuF3: no products of lower energy found

As2Te3 + PtTe2 ⟶ 5 Te + PtAs2
Formation energies (kJ/mol): As2Te3 -4; PtTe2 -114; Te 0; PtAs2 -168.
ΔE = 5×(0) + 1×(-168) − 1×(-4) − 1×(-114) = -50 ± 30 kJ/mol

TlCl + YbCl3: no products of lower energy found

CeS2 + Rh2S3: no products of lower energy found

HfSe2 + 4 Na ⟶ Hf + 2 Na2Se
Formation energies (kJ/mol): HfSe2 -444.5; Na 0.0; Hf 0.0; Na2Se -367.1.
ΔE = 1×(0.0) + 2×(-367.1) − 1×(-444.5) − 4×(0.0) ≈ -290 ± 30 kJ/mol

CrF3 + XeF2: no products of lower energy found

Sc2O3 + 8 Al ⟶ Al2O3 + 2 ScAl3
Formation energies (kJ/mol): Sc2O3 -1922.5; Al 0.0; Al2O3 -1684.9; ScAl3 -178.5.
ΔE = 1×(-1684.9) + 2×(-178.5) − 1×(-1922.5) − 8×(0.0) ≈ -119 ± 20 kJ/mol

Ho2Se3 + 2 Dy ⟶ Ho + 2 DySe + HoSe
Formation energies (kJ/mol): Ho2Se3 -1038; Dy 0; Ho 0; DySe -396; HoSe -390.
ΔE = 1×(0) + 2×(-396) + 1×(-390) − 1×(-1038) − 2×(0) = -144 ± 30 kJ/mol

Pm2S3 + Tc: no products of lower energy found

TiO2 + Pb: no products of lower energy found

3 CdF2 + 2 Ce -> 3 Cd + 2 CeF3   -13.51 ± 0.2 eV
FeBr3 + AuBr3: no products of lower energy found
Lu2S3 + Nd2S3 -> 2 NdLuS3   -0.21 ± 0.2 eV
TcF4 + 4 K -> Tc + 4 KF   -13.38 ± 0.18 eV
Ho2Se3 + Th -> 2 HoSe + ThSe   -0.80 ± 0.2 eV
CsF + ErF3: no products of lower energy found
NaI + Dy: no products of lower energy found
SiS2 + 4 Cs -> Si + 2 Cs2S   -5.13 ± 0.2 eV
PrF3 + BeF2: no products of lower energy found
3 PdBr2 + 3 Sn -> SnBr2 + SnBr4 + Pd3Sn   -5.23 ± 0.2 eV

CdF2 + Ca ⟶ Cd + CaF2   -126 ± 1.8 kcal/mol
AsI3 + 3 Ag ⟶ As + 3 AgI   -28 ± 3 kcal/mol
CdTe + Tm2Te3: no products of lower energy found
3 SnSe2 + 9 Rh2Se3 ⟶ 16 RhSe2 + 2 RhSn + SnSe   -17 ± 30 kcal/mol
ZrCl4 + PCl5: no products of lower energy found
FeBr3 + ScBr3: no products of lower energy found
PdF4 + Th ⟶ Pd + ThF4   -375 ± 3 kcal/mol
CeF4 + MnF4: no products of lower energy found